# Relaxed crystal structures (calculated, from a machine-learned potential, ±0.05 eV per atom)

Mg14YBO16
Space group Pm (No. 6), 32 atoms in the conventional cell
Cell: a = 4.229 Å, b = 8.684 Å, c = 8.508 Å, β = 90.13 °
Y ×1 at 0.0090 0.0000 0.9942; neighbours 6 O at 2.07–2.25 Å
Mg ×1 at 0.0071 0.5000 0.0029; neighbours 6 O at 2.06–2.12 Å
Mg ×1 at 0.0055 0.5000 0.4944; neighbours 6 O at 1.94–2.22 Å
Mg ×1 at 0.5240 0.0000 0.2992; neighbours 5 O at 2.00–2.26 Å
Mg ×1 at 0.5105 0.0000 0.7197; neighbours 6 O at 2.02–2.21 Å
Mg ×1 at 0.5073 0.5000 0.2522; neighbours 6 O at 2.09–2.22 Å
Mg ×1 at 0.5059 0.5000 0.7467; neighbours 6 O at 2.11–2.17 Å
Mg ×2 at 0.5075 0.2604 0.9980; neighbours 6 O at 2.08–2.28 Å
Mg ×2 at 0.5046 0.2579 0.5022; neighbours 6 O at 2.09–2.40 Å
Mg ×2 at 0.0083 0.2451 0.2651; neighbours 6 O at 2.03–2.30 Å
Mg ×2 at 0.0055 0.2657 0.7388; neighbours 6 O at 2.02–2.31 Å
B ×1 at 0.9840 0.0000 0.5505; neighbours 2 O at 1.39–1.52 Å
O ×2 at 0.0073 0.2587 0.9946; neighbours 5 Mg at 2.10–2.30 Å, 1 Y at 2.25 Å
O ×2 at 0.0062 0.2770 0.5020; neighbours 5 Mg at 1.94–2.13 Å
O ×2 at 0.5078 0.2441 0.2523; neighbours 6 Mg at 2.12–2.22 Å
O ×2 at 0.5058 0.2534 0.7472; neighbours 6 Mg at 2.09–2.21 Å
O ×1 at 0.5086 0.0000 0.9674; neighbours 3 Mg at 2.11–2.28 Å, 2 Y at 2.13 Å
O ×1 at 0.3009 0.0000 0.5061; neighbours 1 B at 1.39 Å, 4 Mg at 2.00–2.40 Å
O ×1 at 0.5070 0.5000 0.0012; neighbours 6 Mg at 2.08–2.17 Å
O ×1 at 0.5060 0.5000 0.4982; neighbours 6 Mg at 2.09–2.12 Å
O ×1 at 0.0031 0.0000 0.2374; neighbours 1 Y at 2.07 Å, 4 Mg at 2.09–2.26 Å
O ×1 at 0.0023 0.0000 0.7292; neighbours 1 B at 1.52 Å, 4 Mg at 2.08–2.31 Å, 1 Y at 2.25 Å
O ×1 at 0.0073 0.5000 0.2452; neighbours 6 Mg at 2.06–2.22 Å
O ×1 at 0.0060 0.5000 0.7553; neighbours 6 Mg at 2.04–2.22 Å
Volume 312.5 Å³ per formula unit, formation energy -93.28 eV per formula unit

RbMg14B
Space group P1 (No. 1), 16 atoms in the conventional cell
Cell: a = 6.109 Å, b = 6.243 Å, c = 11.560 Å, α = 83.65 °, β = 79.26 °, γ = 62.78 °
Rb ×1 at 0.2731 0.0960 0.9156; neighbours 20 Mg at 3.52–4.37 Å
Mg ×1 at 0.6103 0.4441 0.9106; neighbours 7 Mg at 3.11–3.34 Å, 3 Rb at 3.60–3.63 Å
Mg ×1 at 0.6657 0.3290 0.4113; neighbours 1 B at 2.37 Å, 8 Mg at 2.96–3.32 Å
Mg ×1 at 0.3509 0.5958 0.6853; neighbours 9 Mg at 3.07–3.27 Å, 2 Rb at 4.01–4.13 Å
Mg ×1 at 0.1627 0.3913 0.3948; neighbours 1 B at 2.53 Å, 10 Mg at 2.96–3.49 Å
Mg ×1 at 0.9461 0.7403 0.9145; neighbours 7 Mg at 3.15–3.38 Å, 3 Rb at 3.58–3.67 Å
Mg ×1 at 0.6199 0.8311 0.3749; neighbours 1 B at 2.52 Å, 10 Mg at 3.01–3.42 Å
Mg ×1 at 0.3896 0.0930 0.6058; neighbours 10 Mg at 3.04–3.39 Å, 1 Rb at 3.52 Å
Mg ×1 at 0.1741 0.0461 0.2256; neighbours 1 B at 2.38 Å, 10 Mg at 2.95–3.43 Å, 1 Rb at 3.53 Å
Mg ×1 at 0.8570 0.6012 0.6583; neighbours 10 Mg at 3.07–3.38 Å, 2 Rb at 4.32–4.37 Å
Mg ×1 at 0.7181 0.5579 0.1502; neighbours 1 B at 2.37 Å, 10 Mg at 3.05–3.37 Å, 2 Rb at 4.07–4.29 Å
Mg ×1 at 0.1041 0.8611 0.4688; neighbours 1 B at 2.34 Å, 10 Mg at 2.95–3.49 Å
Mg ×1 at 0.2095 0.5768 0.1477; neighbours 1 B at 2.42 Å, 9 Mg at 2.97–3.43 Å, 2 Rb at 4.09 Å
Mg ×1 at 0.8419 0.1055 0.6971; neighbours 9 Mg at 2.99–3.28 Å, 2 Rb at 3.92–3.95 Å
Mg ×1 at 0.6983 0.0835 0.1342; neighbours 9 Mg at 3.05–3.29 Å, 2 Rb at 3.92–3.95 Å
B ×1 at 0.3786 0.6473 0.3054; neighbours 7 Mg at 2.34–2.53 Å
Volume 385.1 Å³ per formula unit, formation energy 2.30 eV per formula unit

Mg8Rh4B
Space group Fd-3m (No. 227), 104 atoms in the conventional cell, origin choice 2
Cell: a = 12.102 Å
Mg ×48 at 0.6250 0.6250 0.8248; neighbours 4 Rh at 2.70–2.97 Å, 10 Mg at 3.01–3.42 Å
Mg ×16 at 0.7500 0.2500 0.5000; neighbours 2 B at 2.62 Å, 6 Rh at 2.72 Å, 6 Mg at 3.01 Å
B ×8 at 0.6250 0.1250 0.6250; neighbours 4 Rh at 2.01 Å, 4 Mg at 2.62 Å
Rh ×32 at 0.7793 0.7793 0.7793; neighbours 1 B at 2.01 Å, 9 Mg at 2.70–2.97 Å, 3 Rh at 3.28 Å
Volume 221.6 Å³ per formula unit, formation energy -5.02 eV per formula unit

Mg3Rh5B2
Space group P4/mbm (No. 127), 20 atoms in the conventional cell
Cell: a = 9.375 Å, c = 2.922 Å
Mg ×4 at 0.1766 0.6766 0.0000; neighbours 1 B at 2.62 Å, 10 Rh at 2.76–2.91 Å, 4 Mg at 2.92–3.45 Å
Mg ×2 at 0.5000 0.5000 0.0000; neighbours 8 Rh at 2.61 Å, 6 Mg at 2.92–3.45 Å
B ×4 at 0.6259 0.1259 0.0000; neighbours 6 Rh at 2.12–2.22 Å, 1 Mg at 2.62 Å
Rh ×2 at 0.0000 0.5000 0.5000; neighbours 4 B at 2.22 Å, 6 Rh at 2.72–2.92 Å, 4 Mg at 2.76 Å
Rh ×8 at 0.7190 0.5709 0.5000; neighbours 2 B at 2.12 Å, 6 Mg at 2.61–2.91 Å, 6 Rh at 2.72–3.05 Å
Volume 128.4 Å³ per formula unit, formation energy -5.31 eV per formula unit

* * *

# Relaxed crystal structures (±0.05 eV/atom)

### MgMn2B2O6
Space group R3 (No. 146), 33 atoms in the conventional cell
Cell: a = 4.828 Å, c = 16.157 Å
Mg ×3 at 0.0000 0.0000 0.7875; neighbours 6 O at 2.03–2.24 Å
Mn ×3 at 0.0000 0.0000 0.9761; neighbours 6 O at 2.18 Å
Mn ×3 at 0.3333 0.6667 0.8299; neighbours 6 O at 2.08–2.34 Å
B ×3 at 0.6667 0.3333 0.7268; neighbours 3 O at 1.39 Å
B ×3 at 0.6667 0.3333 0.8870; neighbours 3 O at 1.38 Å
O ×9 at 0.6490 0.6113 0.7291; neighbours 1 B at 1.39 Å, 1 Mg at 2.03 Å, 2 Mn at 2.18–2.34 Å
O ×9 at 0.9291 0.6386 0.8843; neighbours 1 B at 1.38 Å, 2 Mn at 2.08–2.18 Å, 1 Mg at 2.24 Å
Volume 108.7 Å³ per formula unit, formation energy -2.589 eV/atom

---

### MgMnB2O5
Space group P-1 (No. 2), 18 atoms in the conventional cell
Cell: a = 3.169 Å, b = 6.164 Å, c = 9.369 Å, α = 104.29 °, β = 90.01 °, γ = 92.15 °
Mg ×2 at 0.7676 0.6297 0.9014; neighbours 6 O at 2.02–2.15 Å
Mn ×2 at 0.2557 0.7831 0.6388; neighbours 6 O at 2.05–2.39 Å
B ×2 at 0.3148 0.3196 0.6531; neighbours 3 O at 1.34–1.41 Å
B ×2 at 0.6740 0.1206 0.8344; neighbours 3 O at 1.35–1.42 Å
O ×2 at 0.2404 0.2825 0.5076; neighbours 1 B at 1.34 Å, 2 Mn at 2.05–2.09 Å
O ×2 at 0.7361 0.3046 0.9481; neighbours 1 B at 1.36 Å, 3 Mg at 2.07–2.15 Å
O ×2 at 0.7870 0.9084 0.8246; neighbours 1 B at 1.35 Å, 1 Mg at 2.02 Å, 2 Mn at 2.29–2.39 Å
O ×2 at 0.2632 0.5201 0.7514; neighbours 1 B at 1.36 Å, 2 Mg at 2.11–2.12 Å, 1 Mn at 2.14 Å
O ×2 at 0.4662 0.1401 0.7037; neighbours 2 B at 1.41–1.42 Å, 1 Mn at 2.21 Å
Volume 88.6 Å³ per formula unit, formation energy -2.740 eV/atom

---

### Mg6MoB
Space group Cm (No. 8), 16 atoms in the conventional cell
Cell: a = 6.270 Å, b = 9.649 Å, c = 5.106 Å, β = 96.04 °
Mg ×4 at 0.9533 0.8456 0.1699; neighbours 1 B at 2.55 Å, 7 Mg at 2.91–3.44 Å, 2 Mo at 2.97 Å
Mg ×4 at 0.7376 0.2482 0.6594; neighbours 1 B at 2.67 Å, 2 Mo at 2.88 Å, 9 Mg at 2.94–3.44 Å
Mg ×2 at 0.5641 0.0000 0.8952; neighbours 2 B at 2.68–2.79 Å, 8 Mg at 2.81–3.32 Å, 2 Mo at 3.02–3.64 Å
Mg ×2 at 0.8411 0.5000 0.3439; neighbours 1 B at 2.37 Å, 6 Mg at 2.81–3.02 Å, 1 Mo at 2.90 Å
B ×2 at 0.7200 0.0000 0.4269; neighbours 1 Mo at 2.02 Å, 7 Mg at 2.37–2.79 Å
Mo ×2 at 0.9931 0.0000 0.6754; neighbours 1 B at 2.02 Å, 11 Mg at 2.88–3.64 Å
Volume 153.6 Å³ per formula unit, formation energy 0.209 eV/atom

---

### Mg14MoB
Space group P1 (No. 1), 16 atoms in the conventional cell
Cell: a = 5.796 Å, b = 6.006 Å, c = 9.991 Å, α = 91.60 °, β = 92.19 °, γ = 100.44 °
Mg ×1 at 0.3948 0.0723 0.6579; neighbours 11 Mg at 2.99–3.42 Å
Mg ×1 at 0.9301 0.7995 0.5639; neighbours 10 Mg at 2.99–3.48 Å
Mg ×1 at 0.3683 0.5706 0.1367; neighbours 2 Mo at 2.97–3.05 Å, 9 Mg at 3.00–3.42 Å
Mg ×1 at 0.4281 0.5749 0.6465; neighbours 12 Mg at 3.00–3.48 Å
Mg ×1 at 0.8530 0.2052 0.1515; neighbours 1 B at 2.41 Å, 8 Mg at 2.89–3.38 Å, 2 Mo at 2.98–3.03 Å
Mg ×1 at 0.8968 0.3025 0.6522; neighbours 11 Mg at 2.89–3.42 Å
Mg ×1 at 0.9561 0.7584 0.2521; neighbours 1 B at 2.37 Å, 1 Mo at 2.90 Å, 8 Mg at 2.98–3.38 Å
Mg ×1 at 0.1142 0.7113 0.8595; neighbours 1 B at 2.29 Å, 10 Mg at 3.01–3.29 Å, 1 Mo at 3.51 Å
Mg ×1 at 0.6468 0.3909 0.3888; neighbours 10 Mg at 2.87–3.25 Å, 1 Mo at 3.39 Å
Mg ×1 at 0.6377 0.3855 0.9117; neighbours 10 Mg at 2.89–3.23 Å, 1 Mo at 3.33 Å
Mg ×1 at 0.1482 0.2447 0.3940; neighbours 10 Mg at 2.87–3.42 Å, 1 Mo at 3.05 Å
Mg ×1 at 0.1358 0.2204 0.8997; neighbours 1 B at 2.33 Å, 1 Mo at 2.82 Å, 9 Mg at 2.89–3.22 Å
Mg ×1 at 0.4904 0.8806 0.3802; neighbours 1 Mo at 2.91 Å, 9 Mg at 3.00–3.27 Å
Mg ×1 at 0.6394 0.8917 0.9283; neighbours 1 B at 2.46 Å, 9 Mg at 2.96–3.41 Å, 1 Mo at 3.09 Å
B ×1 at 0.0295 0.9200 0.0411; neighbours 1 Mo at 2.01 Å, 5 Mg at 2.29–2.46 Å
Mo ×1 at 0.3308 0.0715 0.1359; neighbours 1 B at 2.01 Å, 12 Mg at 2.82–3.51 Å
Volume 341.5 Å³ per formula unit, formation energy 0.159 eV/atom

---

### Mg14MoB
Space group P-6m2 (No. 187), 16 atoms in the conventional cell
Cell: a = 6.171 Å, c = 9.709 Å
Mg ×3 at 0.6717 0.8358 0.0000; neighbours 10 Mg at 3.00–3.13 Å, 2 Mo at 3.09 Å
Mg ×3 at 0.6630 0.8315 0.5000; neighbours 10 Mg at 3.00–3.12 Å
Mg ×6 at 0.8229 0.1771 0.2568; neighbours 10 Mg at 2.89–3.28 Å, 1 Mo at 3.00 Å
Mg ×2 at 0.3333 0.6667 0.2468; neighbours 12 Mg at 3.00–3.09 Å
B ×1 at 0.6667 0.3333 0.5000
Mo ×1 at 0.6667 0.3333 0.0000; neighbours 12 Mg at 3.00–3.09 Å
Volume 320.1 Å³ per formula unit, formation energy 0.261 eV/atom

---

### MgB9N
Space group R-3m (No. 166), 66 atoms in the conventional cell
Cell: a = 5.467 Å, c = 19.982 Å
Mg ×6 at 0.6667 0.3333 0.0295; neighbours 1 N at 2.08 Å, 12 B at 2.52–2.80 Å
B ×18 at 0.5605 0.1209 0.2972; neighbours 5 B at 1.69–1.76 Å, 3 Mg at 2.52–2.80 Å
B ×18 at 0.1561 0.8439 0.1827; neighbours 1 N at 1.52 Å, 5 B at 1.79 Å
B ×18 at 0.2255 0.7745 0.0992; neighbours 6 B at 1.69–1.79 Å, 1 Mg at 2.77 Å
N ×6 at 0.6667 0.3333 0.1335; neighbours 3 B at 1.52 Å, 1 Mg at 2.08 Å
Volume 86.2 Å³ per formula unit, formation energy -0.415 eV/atom

---

### NaMg6B
Space group P2_1 (No. 4), 16 atoms in the conventional cell
Cell: a = 3.167 Å, b = 10.877 Å, c = 9.942 Å, β = 90.05 °
Na ×2 at 0.2552 0.1104 0.6727; neighbours 9 Mg at 3.15–3.67 Å, 2 Na at 3.17 Å
Mg ×2 at 0.7534 0.4676 0.0514; neighbours 1 B at 2.48 Å, 9 Mg at 2.98–3.17 Å, 1 Na at 3.15 Å
Mg ×2 at 0.7530 0.3589 0.5291; neighbours 9 Mg at 3.17–3.29 Å, 3 Na at 3.39–3.45 Å
Mg ×2 at 0.2528 0.6877 0.9710; neighbours 2 B at 2.45 Å, 10 Mg at 2.98–3.47 Å
Mg ×2 at 0.2518 0.5993 0.6400; neighbours 2 B at 2.48 Å, 9 Mg at 2.86–3.43 Å, 2 Na at 3.48–3.50 Å
Mg ×2 at 0.2528 0.3892 0.8123; neighbours 2 B at 2.56 Å, 9 Mg at 2.86–3.47 Å, 1 Na at 3.34 Å
Mg ×2 at 0.7520 0.8138 0.7439; neighbours 1 B at 2.76 Å, 10 Mg at 3.00–3.19 Å, 2 Na at 3.66 Å
B ×2 at 0.7525 0.5731 0.8301; neighbours 8 Mg at 2.45–2.76 Å
Volume 171.2 Å³ per formula unit, formation energy 0.200 eV/atom

---

### NaMg14B
Space group Amm2 (No. 38), 32 atoms in the conventional cell
Cell: a = 9.966 Å, b = 6.272 Å, c = 11.310 Å
Na ×2 at 0.5000 0.5000 0.6725; neighbours 10 Mg at 2.99–3.28 Å
Mg ×2 at 0.0000 0.5000 0.6671; neighbours 12 Mg at 3.08–3.34 Å
Mg ×2 at 0.0000 0.0000 0.6756; neighbours 12 Mg at 3.14–3.25 Å
Mg ×4 at 0.5000 0.2520 0.9183; neighbours 1 B at 2.42 Å, 8 Mg at 3.02–3.16 Å, 2 Na at 3.19–3.28 Å
Mg ×4 at 0.0000 0.2495 0.9279; neighbours 12 Mg at 3.07–3.34 Å
Mg ×8 at 0.2682 0.7647 0.5899; neighbours 1 B at 2.74 Å, 10 Mg at 2.95–3.32 Å, 1 Na at 2.99 Å
Mg ×4 at 0.2427 0.5000 0.8356; neighbours 11 Mg at 3.07–3.25 Å, 1 Na at 3.16 Å
Mg ×4 at 0.2552 0.0000 0.8384; neighbours 11 Mg at 3.04–3.30 Å
B ×2 at 0.5000 0.0000 0.5824; neighbours 6 Mg at 2.42–2.74 Å
Volume 353.5 Å³ per formula unit, formation energy 0.185 eV/atom

* * *

# Crystal structures of LiMg30BO31 (±10 kcal/mol)

a) Pmm2, 586.9 Å³ per formula unit, energy above the lowest 2.2 kcal/mol
   Li: 3 O at 1.95–2.09 Å
   Mg: 5 to 6 O at 1.93–2.24 Å
   B: 3 O at 1.44 Å
   O: 0 to 1 B at 1.44 Å, 4 to 6 Mg at 1.93–2.24 Å, 0 to 1 Li at 1.95–2.09 Å

b) Pmm2, 588.2 Å³ per formula unit, energy above the lowest 23.8 kcal/mol
   Li: 6 O at 2.07–2.26 Å
   Mg: 3 to 6 O at 1.92–2.29 Å
   B: 3 O at 1.45 Å
   O: 4 to 6 Mg at 1.92–2.29 Å, 0 to 1 Li at 2.07–2.26 Å, 0 to 1 B at 1.45 Å

c) Pmm2, 584.5 Å³ per formula unit, energy above the lowest 0.0 kcal/mol
   Li: 4 O at 2.06–2.08 Å
   Mg: 5 to 6 O at 1.92–2.29 Å
   B: 2 O at 1.46 Å
   O: 4 to 6 Mg at 1.92–2.29 Å, 0 to 1 Li at 2.06–2.08 Å, 0 to 1 B at 1.46 Å

* * *

# Crystal structures of MgB3O13 (±7 meV/atom)

A) P-1, 248.9 Å³ per formula unit, relative energy 27 meV/atom
   Mg: 7 O at 1.96–2.17 Å
   B: 3 O at 1.32–1.44 Å
   O: 0 to 1 O at 1.20–1.36 Å, 0 to 2 Mg at 1.96–2.17 Å, 0 to 2 B at 1.32–1.44 Å

B) P1, 224.3 Å³ per formula unit, relative energy 0 meV/atom
   Mg: 6 O at 1.86–2.53 Å
   B: 3 O at 1.30–1.42 Å
   O: 0 to 2 O at 1.19–1.29 Å, 0 to 1 Mg at 1.86–2.53 Å, 0 to 2 B at 1.30–1.42 Å

C) P2_1/c, 215.5 Å³ per formula unit, relative energy 227 meV/atom
   Mg: 6 O at 1.98–2.28 Å
   B: 3 to 4 O at 1.31–1.59 Å
   O: 0 to 2 O at 1.20–1.45 Å, 0 to 2 B at 1.31–1.59 Å, 0 to 1 Mg at 1.98–2.28 Å

* * *

# Mg14GB in P-6m2 (No. 187): G = Ti, Fe, Co, Ni and Cu (±5 kJ/mol per atom)

compound	a (Å)	c (Å)	volume per formula unit (Å³)	G–Mg distance (Å)	energy of formation (kJ/mol)
Mg14TiB	6.239	9.836	331.6	3.08	318
Mg14FeB	6.184	9.738	322.5	3.02	366
Mg14CoB	6.171	9.663	318.7	2.97	346
Mg14NiB	6.168	9.656	318.1	2.96	293
Mg14CuB	6.188	9.767	323.9	3.02	297